Reactions of Tl2Te with tellurides of the lanthanides (calculated, ±3 kcal/mol)

Pr: reaction Pr2Te3 + Tl2Te ⟶ 2 PrTlTe2; reaction energy per formula unit formed -2 kcal/mol. Nd: reaction Nd2Te3 + Tl2Te ⟶ 2 NdTlTe2; reaction energy per formula unit formed -2 kcal/mol. Sm: reaction Sm2Te3 + Tl2Te ⟶ 2 SmTlTe2; reaction energy per formula unit formed -4 kcal/mol. Gd: reaction Gd2Te3 + Tl2Te ⟶ 2 GdTlTe2; reaction energy per formula unit formed -5 kcal/mol. Tb: reaction Tb2Te3 + Tl2Te ⟶ 2 TbTlTe2; reaction energy per formula unit formed -6 kcal/mol. Dy: reaction Dy2Te3 + Tl2Te ⟶ 2 DyTlTe2; reaction energy per formula unit formed -6 kcal/mol. Ho: reaction Ho2Te3 + Tl2Te ⟶ 2 HoTlTe2; reaction energy per formula unit formed -6 kcal/mol. Er: reaction Er2Te3 + Tl2Te ⟶ 2 ErTlTe2; reaction energy per formula unit formed -6 kcal/mol. Tm: reaction Tm2Te3 + Tl2Te ⟶ 2 TmTlTe2; reaction energy per formula unit formed -6 kcal/mol. Lu: reaction Lu2Te3 + Tl2Te ⟶ 2 LuTlTe2; reaction energy per formula unit formed -5 kcal/mol.

R2Te3 in R-3 (No. 148): R = Ti, Zr and Hf (±0.7 kcal/mol per atom)

compound  a (Å)  c (Å)   R–Te distance (Å)  formation energy (kcal/mol)
Ti2Te3    6.699  18.883  2.76               -99
Zr2Te3    6.884  20.133  2.87               -123
Hf2Te3    6.870  19.756  2.85               -109

Relaxed crystal structures (±0.03 eV/atom)

NbTe4I
Space group P2_1/c (No. 14), 48 atoms in the conventional cell
Cell: a = 7.723 Å, b = 15.097 Å, c = 13.304 Å, β = 100.09 °
Nb ×4 at 0.2479 0.7490 0.4961; neighbours 8 Te at 2.79–2.92 Å, 2 Nb at 3.33 Å
Nb ×4 at 0.7557 0.2427 0.7543; neighbours 8 Te at 2.80–2.91 Å, 2 Nb at 3.33 Å
Te ×4 at 0.4591 0.2237 0.3471; neighbours 1 Te at 2.76 Å, 2 Nb at 2.83 Å
Te ×4 at 0.9960 0.1598 0.1641; neighbours 2 Nb at 2.80–2.92 Å, 1 Te at 2.82 Å
Te ×4 at 0.2697 0.8979 0.6267; neighbours 1 Te at 2.76 Å, 2 Nb at 2.83–2.85 Å
Te ×4 at 0.4921 0.6633 0.3989; neighbours 2 Nb at 2.79–2.91 Å, 1 Te at 2.82 Å, 1 I at 3.19 Å
Te ×4 at 0.9529 0.7877 0.0880; neighbours 1 Te at 2.77 Å, 2 Nb at 2.82 Å
Te ×4 at 0.5146 0.3496 0.1096; neighbours 2 Nb at 2.80–2.92 Å, 1 Te at 2.82 Å
Te ×4 at 0.9965 0.3455 0.1423; neighbours 2 Nb at 2.80–2.90 Å, 1 Te at 2.82 Å, 1 I at 3.16 Å
Te ×4 at 0.2269 0.9082 0.1139; neighbours 1 Te at 2.77 Å, 2 Nb at 2.86 Å, 1 I at 3.32 Å
I ×4 at 0.6476 0.9655 0.1408; neighbours 2 Te at 3.19–3.32 Å
I ×4 at 0.1534 0.0396 0.3940; neighbours 1 Te at 3.16 Å
Volume 190.9 Å³ per formula unit, formation energy -0.378 eV/atom

Zn3Pb3P2TeO14
Space group P321 (No. 150), 23 atoms in the conventional cell
Cell: a = 8.370 Å, c = 5.170 Å
Zn ×3 at 0.2516 0.0000 0.5000; neighbours 4 O at 1.93–1.97 Å
Te ×1 at 0.0000 0.0000 0.0000; neighbours 6 O at 1.91 Å
P ×2 at 0.6667 0.3333 0.4507; neighbours 4 O at 1.52–1.55 Å
Pb ×3 at 0.0000 0.5968 0.0000; neighbours 8 O at 2.33–2.95 Å
O ×6 at 0.0908 0.8752 0.2111; neighbours 1 Te at 1.91 Å, 1 Zn at 1.93 Å, 1 Pb at 2.33 Å
O ×2 at 0.6667 0.3333 0.7443; neighbours 1 P at 1.52 Å, 3 Pb at 2.87 Å
O ×6 at 0.7290 0.5267 0.3358; neighbours 1 P at 1.55 Å, 1 Zn at 1.97 Å, 2 Pb at 2.68–2.95 Å
Volume 313.7 Å³ per formula unit, formation energy -1.899 eV/atom

Relaxed crystal structure (±0.6 kJ/mol per atom)

Te
Space group R-3m (No. 166), 3 atoms in the conventional cell
Cell: a = 4.602 Å, c = 5.072 Å
Te ×3 at 0.0000 0.0000 0.5000; neighbours 6 Te at 3.15 Å
Volume 31.0 Å³ per formula unit, formation energy 7 kJ/mol

Relaxed crystal structures (±0.7 kcal/mol per atom)

### Dy2Te5O13
Space group P-1 (No. 2), 40 atoms in the conventional cell
Cell: a = 6.965 Å, b = 8.603 Å, c = 10.530 Å, α = 88.88 °, β = 86.72 °, γ = 74.98 °
Dy ×2 at 0.5541 0.5257 0.1794
Dy ×2 at 0.9966 0.7375 0.2379
Te ×2 at 0.2770 0.3918 0.4846
Te ×2 at 0.2916 0.8806 0.9747
Te ×2 at 0.4335 0.9025 0.3029
Te ×2 at 0.1204 0.3477 0.1122
Te ×2 at 0.1551 0.8048 0.6361
O ×2 at 0.6564 0.0171 0.8747
O ×2 at 0.1206 0.4910 0.8911
O ×2 at 0.4642 0.1932 0.5191
O ×2 at 0.6637 0.4877 0.3845
O ×2 at 0.3260 0.7435 0.7684
O ×2 at 0.7641 0.5067 0.8136
O ×2 at 0.6666 0.7781 0.2230
O ×2 at 0.0620 0.8213 0.0346
O ×2 at 0.6873 0.2655 0.7109
O ×2 at 0.4642 0.6739 0.9966
O ×2 at 0.0632 0.2681 0.2821
O ×2 at 0.0570 0.0162 0.6872
O ×2 at 0.0502 0.3472 0.5628
Volume 304.2 Å³ per formula unit, formation energy -888 kcal/mol

### Tb2Te3
Space group P-4m2 (No. 115), 5 atoms in the conventional cell
Cell: a = 4.213 Å, c = 8.707 Å
Tb ×2 at 0.5000 0.0000 0.7612
Te ×2 at 0.5000 0.0000 0.1309
Te ×1 at 0.0000 0.0000 0.5000
Volume 154.5 Å³ per formula unit, formation energy -187 kcal/mol

Reactions of Al2Te3 with tellurides of the alkali metals (±12 kJ/mol)

element,reaction,energy per formula unit of product (kJ/mol)
Li,Li2Te + Al2Te3 -> 2 LiAlTe2,-24
Na,Na2Te + Al2Te3 -> 2 NaAlTe2,-29
K,K2Te + Al2Te3 -> 2 KAlTe2,-65

Crystal structures of Te (±0.6 kJ/mol)

A) R-3m, 31.0 Å³ per formula unit, relative energy 6.7 kJ/mol
   Te: 6 Te at 3.15 Å

B) Cmmm, 31.3 Å³ per formula unit, relative energy 6.6 kJ/mol
   Te: 6 Te at 3.15 Å

C) P3_121, 33.1 Å³ per formula unit, relative energy 0.0 kJ/mol
   Te: 2 Te at 2.84 Å

Reactions of CaTe with tellurides of the lanthanides (±5 kcal/mol)

- La: reaction La2Te3 + CaTe -> CaLa2Te4, reaction energy per formula unit formed 2 kcal/mol, change in volume -3.7 %
- Ce: reaction Ce2Te3 + CaTe -> CaCe2Te4, reaction energy per formula unit formed 4 kcal/mol, change in volume -4.7 %
- Pr: reaction Pr2Te3 + CaTe -> CaPr2Te4, reaction energy per formula unit formed 3 kcal/mol, change in volume -3.6 %
- Nd: reaction Nd2Te3 + CaTe -> CaNd2Te4, reaction energy per formula unit formed 5 kcal/mol, change in volume -4.7 %
- Dy: reaction Dy2Te3 + CaTe -> CaDy2Te4, reaction energy per formula unit formed 2 kcal/mol, change in volume 1.1 %
- Ho: reaction Ho2Te3 + CaTe -> CaHo2Te4, reaction energy per formula unit formed 2 kcal/mol, change in volume 1.1 %
- Er: reaction Er2Te3 + CaTe -> CaEr2Te4, reaction energy per formula unit formed 2 kcal/mol, change in volume 1.3 %
- Tm: reaction Tm2Te3 + CaTe -> CaTm2Te4, reaction energy per formula unit formed 2 kcal/mol, change in volume 1.4 %
- Lu: reaction Lu2Te3 + CaTe -> CaLu2Te4, reaction energy per formula unit formed 2 kcal/mol, change in volume 2.1 %

R2Te3 in R-3m (No. 166): R = As, Sb and Bi (±3 kJ/mol per atom)

compound: As2Te3, Sb2Te3, Bi2Te3
a (Å): 4.014, 4.244, 4.379
c (Å): 29.233, 30.311, 30.295
volume per formula unit (Å³): 136.0, 157.6, 167.7
R–Te distance (Å): 2.82, 2.98, 3.06
formation energy from the elements (kJ/mol): 5, -56, -83

T2Te5 in Cmcm (No. 63): T = La, Ce, Pr, Nd, Sm, Dy, Ho and Tm (±0.03 eV/atom)

- La2Te5: a 4.430 Å, b 44.518 Å, c 4.431 Å, volume per formula unit 218.5 Å³, T–Te distance 3.25 Å, energy of formation -1.390 eV/atom
- Ce2Te5: a 4.402 Å, b 44.075 Å, c 4.402 Å, volume per formula unit 213.5 Å³, T–Te distance 3.23 Å, energy of formation -1.349 eV/atom
- Pr2Te5: a 4.387 Å, b 43.831 Å, c 4.388 Å, volume per formula unit 210.9 Å³, T–Te distance 3.21 Å, energy of formation -1.318 eV/atom
- Nd2Te5: a 4.375 Å, b 43.639 Å, c 4.376 Å, volume per formula unit 208.9 Å³, T–Te distance 3.19 Å, energy of formation -1.308 eV/atom
- Sm2Te5: a 4.353 Å, b 43.505 Å, c 4.354 Å, volume per formula unit 206.1 Å³, T–Te distance 3.17 Å, energy of formation -1.268 eV/atom
- Dy2Te5: a 4.327 Å, b 42.844 Å, c 4.329 Å, volume per formula unit 200.6 Å³, T–Te distance 3.11 Å, energy of formation -1.223 eV/atom
- Ho2Te5: a 4.322 Å, b 42.669 Å, c 4.323 Å, volume per formula unit 199.3 Å³, T–Te distance 3.09 Å, energy of formation -1.206 eV/atom
- Tm2Te5: a 4.305 Å, b 42.517 Å, c 4.307 Å, volume per formula unit 197.1 Å³, T–Te distance 3.07 Å, energy of formation -1.153 eV/atom